## Crystal structure (calculated, machine-learned potential, ±1.2 kcal/mol per atom)

### SrH16O10
Space group C2/c (No. 15), 108 atoms in the conventional cell
Cell: a = 8.895 Å, b = 8.722 Å, c = 11.230 Å, β = 91.83 °
Sr ×4 at 0.5000 0.5000 0.0000
H ×8 at 0.7766 0.0341 0.7816
H ×8 at 0.6676 0.0459 0.8887
H ×8 at 0.3310 0.9432 0.8963
H ×8 at 0.2459 0.7932 0.8661
H ×8 at 0.5559 0.8239 0.8951
H ×8 at 0.7064 0.7391 0.8811
H ×8 at 0.3977 0.2697 0.7793
H ×8 at 0.4463 0.1643 0.8908
O ×8 at 0.4979 0.0013 0.9336
O ×8 at 0.7657 0.0825 0.8587
O ×8 at 0.2291 0.9035 0.8713
O ×8 at 0.5987 0.7215 0.8804
O ×8 at 0.4113 0.2699 0.8646
Volume 217.7 Å³ per formula unit, formation energy -759 kcal/mol